# Relaxed crystal structure (computed, ±3 kJ/mol per atom)

### La4SiI5
Space group C2/m (No. 12), 20 atoms in the conventional cell
Cell: a = 19.597 Å, b = 4.345 Å, c = 9.058 Å, β = 103.84 °
La ×4 at 0.8493 0.0000 0.9226; neighbours 1 Si at 2.87 Å, 5 I at 3.23–3.40 Å
La ×4 at 0.9986 0.5000 0.7803; neighbours 2 Si at 2.94 Å, 4 I at 3.25–3.35 Å
Si ×2 at 0.5000 0.5000 0.0000; neighbours 6 La at 2.87–2.94 Å
I ×4 at 0.6704 0.0000 0.8194; neighbours 4 La at 3.28–3.40 Å
I ×4 at 0.6713 0.0000 0.3479; neighbours 3 La at 3.23–3.25 Å
I ×2 at 0.5000 0.5000 0.5000; neighbours 4 La at 3.35 Å
Volume 374.5 Å³ per formula unit, formation energy -1419 kJ/mol